# Crystal structures (calculated, machine-learned potential, ±0.05 eV per atom)

### NaPO
Space group Pm (No. 6), 6 atoms in the conventional cell
Cell: a = 5.678 Å, b = 3.006 Å, c = 5.778 Å, β = 114.65 °
Na ×1 at 0.5642 0.0000 0.4422; neighbours 4 O at 2.38 Å
Na ×1 at 0.9973 0.0000 0.0081; neighbours 4 O at 2.28 Å
P ×1 at 0.0955 0.5000 0.5333; neighbours 1 O at 1.58 Å, 1 P at 2.25 Å
P ×1 at 0.4584 0.5000 0.8969; neighbours 1 O at 1.58 Å, 1 P at 2.25 Å
O ×1 at 0.6767 0.5000 0.7944; neighbours 1 P at 1.58 Å, 4 Na at 2.29–2.39 Å
O ×1 at 0.2080 0.5000 0.3250; neighbours 1 P at 1.58 Å, 4 Na at 2.28–2.38 Å
Volume 44.8 Å³ per formula unit, formation energy -4.04 eV per formula unit

### C3H18I9N9Sb2
Space group Cmcm (No. 63), 164 atoms in the conventional cell
Cell: a = 9.643 Å, b = 16.004 Å, c = 19.679 Å
Sb ×8 at 0.5000 0.7621 0.8506; neighbours 6 I at 2.86–3.22 Å
H ×16 at 0.4106 0.7811 0.0901; neighbours 1 N at 1.01 Å
H ×16 at 0.6214 0.0004 0.1002; neighbours 1 N at 1.01 Å
H ×16 at 0.7107 0.9072 0.0965; neighbours 1 N at 1.01 Å
H ×8 at 0.5896 0.3071 0.7500; neighbours 1 N at 1.01 Å
H ×8 at 0.1218 0.0271 0.7500; neighbours 1 N at 1.01 Å
H ×8 at 0.2109 0.9336 0.7500; neighbours 1 N at 1.01 Å
C ×8 at 0.5000 0.8960 0.0974; neighbours 3 N at 1.33 Å
C ×4 at 0.5000 0.4227 0.7500; neighbours 3 N at 1.33 Å
I ×8 at 0.7719 0.1827 0.7500; neighbours 2 Sb at 3.22 Å
I ×8 at 0.5000 0.6095 0.9281; neighbours 1 Sb at 2.88 Å
I ×4 at 0.5000 0.9200 0.7500; neighbours 2 Sb at 3.21 Å
I ×16 at 0.7164 0.8412 0.9260; neighbours 1 Sb at 2.86 Å
N ×8 at 0.5000 0.8131 0.0959; neighbours 2 H at 1.01 Å, 1 C at 1.33 Å
N ×16 at 0.6191 0.9374 0.0986; neighbours 2 H at 1.01 Å, 1 C at 1.33 Å
N ×4 at 0.5000 0.3399 0.7500; neighbours 2 H at 1.01 Å, 1 C at 1.33 Å
N ×8 at 0.1192 0.9641 0.7500; neighbours 2 H at 1.01 Å, 1 C at 1.33 Å
Volume 759.3 Å³ per formula unit, formation energy -12.67 eV per formula unit

### Cr21W2C6
Space group Fm-3m (No. 225), 116 atoms in the conventional cell
Cell: a = 10.675 Å
Cr ×4 at 0.0000 0.5000 0.5000; neighbours 12 Cr at 2.57 Å
Cr ×32 at 0.8850 0.3850 0.1150; neighbours 3 C at 2.10 Å, 12 Cr at 2.46–3.47 Å, 1 W at 2.50 Å
Cr ×48 at 0.1700 0.1700 0.0000; neighbours 2 C at 2.13 Å, 10 Cr at 2.41–2.67 Å, 2 W at 2.93 Å
W ×8 at 0.7500 0.2500 0.2500; neighbours 16 Cr at 2.50–2.93 Å
C ×24 at 0.0000 0.5000 0.2256; neighbours 8 Cr at 2.10–2.13 Å
Volume 304.1 Å³ per formula unit, formation energy -1.87 eV per formula unit
Same arrangement of atoms: Nd2Fe21B6, Sc2Co21B6, Mo2Fe21C6, Ta2Co21B6

### Ba4MgGe4O12
Space group P1 (No. 1), 21 atoms in the conventional cell
Cell: a = 4.740 Å, b = 5.969 Å, c = 12.926 Å, α = 86.25 °, β = 89.37 °, γ = 87.86 °
Ba ×1 at 0.7811 0.2417 0.8398; neighbours 7 O at 2.48–3.63 Å
Ba ×1 at 0.2630 0.3322 0.1320; neighbours 8 O at 2.62–3.31 Å
Ba ×1 at 0.3072 0.6973 0.6795; neighbours 7 O at 2.60–3.55 Å, 1 Ge at 3.16 Å
Ba ×1 at 0.8360 0.8777 0.3259; neighbours 8 O at 2.53–3.30 Å
Mg ×1 at 0.8127 0.5170 0.5338; neighbours 4 O at 1.90–1.95 Å
Ge ×1 at 0.2158 0.7606 0.9284; neighbours 4 O at 1.72–1.79 Å
Ge ×1 at 0.7101 0.8262 0.0779; neighbours 4 O at 1.72–1.80 Å
Ge ×1 at 0.7490 0.0371 0.5832; neighbours 3 O at 1.80–1.90 Å, 1 Ba at 3.16 Å
Ge ×1 at 0.2730 0.2487 0.4356; neighbours 4 O at 1.73–1.78 Å
O ×1 at 0.2881 0.4840 0.9015; neighbours 1 Ge at 1.73 Å, 4 Ba at 2.84–3.06 Å
O ×1 at 0.7693 0.0923 0.1164; neighbours 1 Ge at 1.73 Å, 4 Ba at 2.76–3.63 Å
O ×1 at 0.6449 0.8103 0.5087; neighbours 1 Ge at 1.80 Å, 1 Mg at 1.90 Å, 2 Ba at 2.53–2.78 Å
O ×1 at 0.1226 0.5175 0.4339; neighbours 1 Ge at 1.73 Å, 1 Mg at 1.94 Å, 2 Ba at 2.80–3.55 Å
O ×1 at 0.2843 0.9690 0.8342; neighbours 1 Ge at 1.72 Å, 3 Ba at 2.65–2.92 Å
O ×1 at 0.7864 0.6070 0.1679; neighbours 1 Ge at 1.72 Å, 3 Ba at 2.70–3.08 Å
O ×1 at 0.8267 0.5002 0.6824; neighbours 1 Mg at 1.92 Å, 3 Ba at 2.48–2.69 Å
O ×1 at 0.2888 0.1270 0.3171; neighbours 1 Ge at 1.74 Å, 3 Ba at 2.62–2.94 Å
O ×1 at 0.6197 0.2645 0.4829; neighbours 2 Ge at 1.77–1.90 Å, 1 Mg at 1.95 Å, 1 Ba at 3.30 Å
O ×1 at 0.1164 0.0703 0.5337; neighbours 2 Ge at 1.78–1.86 Å, 2 Ba at 2.94–3.30 Å
O ×1 at 0.3375 0.8146 0.0545; neighbours 2 Ge at 1.79 Å, 2 Ba at 3.02–3.31 Å
O ×1 at 0.8423 0.7879 0.9513; neighbours 2 Ge at 1.77–1.79 Å, 1 Ba at 2.99 Å
Volume 364.7 Å³ per formula unit, formation energy -52.95 eV per formula unit